# Relaxed crystal structure (computed, ±0.03 eV/atom)

LiLa2RuO6
Space group P2_1/c (No. 14), 20 atoms in the conventional cell
Cell: a = 5.513 Å, b = 5.617 Å, c = 9.541 Å, β = 125.21 °
Li ×2 at 0.0000 0.0000 0.5000
La ×4 at 0.2403 0.5475 0.7490
Ru ×2 at 0.5000 0.5000 0.5000
O ×4 at 0.6656 0.0174 0.2426
O ×4 at 0.2602 0.2815 0.9583
O ×4 at 0.1780 0.6998 0.4598
Volume 120.7 Å³ per formula unit, formation energy -2.671 eV/atom